# Crystal structures (computed, ±0.05 eV per atom)

Ni6Er3Al2H7
Space group Im-3m (No. 229), 72 atoms in the conventional cell
Cell: a = 9.052 Å
Er ×12 at 0.0000 0.0000 0.7195; neighbours 8 H at 2.12–3.01 Å
Al ×8 at 0.2500 0.2500 0.7500; neighbours 2 H at 1.99 Å
Ni ×24 at 0.3343 0.3343 0.0000; neighbours 2 H at 1.68 Å
H ×16 at 0.8770 0.8770 0.1230; neighbours 1 Al at 1.99 Å, 3 Er at 2.12 Å
H ×12 at 0.2500 0.0000 0.5000; neighbours 4 Ni at 1.68 Å, 4 Er at 3.01 Å
Volume 185.4 Å³ per formula unit, formation energy -8.67 eV per formula unit

HoErAl2
Space group Fm-3m (No. 225), 16 atoms in the conventional cell
Cell: a = 7.066 Å
Ho ×4 at 0.5000 0.0000 0.0000; neighbours 8 Al at 3.06 Å, 6 Er at 3.53 Å
Er ×4 at 0.0000 0.0000 0.0000; neighbours 8 Al at 3.06 Å, 6 Ho at 3.53 Å
Al ×8 at 0.2500 0.2500 0.2500; neighbours 4 Er at 3.06 Å, 4 Ho at 3.06 Å
Volume 88.2 Å³ per formula unit, formation energy -1.91 eV per formula unit

ErMn6Al6
Space group Immm (No. 71), 26 atoms in the conventional cell
Cell: a = 5.060 Å, b = 8.687 Å, c = 8.754 Å
Er ×2 at 0.5000 0.0000 0.0000; neighbours 8 Al at 2.94–3.06 Å, 12 Mn at 3.26–3.33 Å
Mn ×8 at 0.7500 0.7500 0.7500; neighbours 4 Mn at 2.53 Å, 6 Al at 2.56–2.65 Å, 2 Er at 3.33 Å
Mn ×4 at 0.0000 0.2362 0.0000; neighbours 4 Mn at 2.53 Å, 6 Al at 2.66–2.68 Å, 2 Er at 3.26 Å
Al ×4 at 0.0000 0.5000 0.8463; neighbours 6 Mn at 2.65 Å, 3 Al at 2.69–2.85 Å, 1 Er at 3.03 Å
Al ×4 at 0.5000 0.6614 0.0000; neighbours 6 Mn at 2.64–2.68 Å, 3 Al at 2.80–3.00 Å, 1 Er at 2.94 Å
Al ×4 at 0.5000 0.5000 0.3035; neighbours 6 Mn at 2.56–2.68 Å, 4 Al at 2.85–3.00 Å, 2 Er at 3.06 Å
Volume 192.4 Å³ per formula unit, formation energy -3.41 eV per formula unit

Er6Mo4Al43
Space group P6_3/mcm (No. 193), 106 atoms in the conventional cell
Cell: a = 10.923 Å, c = 17.569 Å
Er ×12 at 0.4690 0.0000 0.4045; neighbours 15 Al at 3.03–3.40 Å, 1 Er at 3.42 Å, 1 Mo at 3.47 Å
Al ×24 at 0.2360 0.3944 0.3373; neighbours 7 Al at 2.69–3.00 Å, 1 Mo at 2.71 Å, 2 Er at 3.03–3.29 Å
Al ×12 at 0.8404 0.0000 0.8857; neighbours 2 Mo at 2.66 Å, 9 Al at 2.71–3.02 Å, 1 Er at 3.40 Å
Al ×12 at 0.7450 0.0000 0.4700; neighbours 9 Al at 2.71–2.98 Å, 1 Mo at 2.84 Å, 2 Er at 3.21 Å
Al ×12 at 0.4479 0.5947 0.2500; neighbours 1 Mo at 2.66 Å, 7 Al at 2.73–2.82 Å, 2 Er at 3.05 Å
Al ×12 at 0.2470 0.4940 0.5000; neighbours 6 Al at 2.71–2.83 Å, 4 Er at 3.07–3.37 Å
Al ×8 at 0.3333 0.6667 0.3742; neighbours 9 Al at 2.69–2.82 Å, 3 Er at 3.22 Å
Al ×6 at 0.8529 0.0000 0.2500; neighbours 2 Mo at 2.56 Å, 10 Al at 2.78–2.92 Å
Mo ×6 at 0.2706 0.0000 0.2500; neighbours 10 Al at 2.56–2.71 Å, 2 Er at 3.47 Å
Mo ×2 at 0.0000 0.0000 0.5000; neighbours 12 Al at 2.66–2.84 Å
Volume 907.7 Å³ per formula unit, formation energy -17.86 eV per formula unit